Relaxed crystal structures (calculated, from a machine-learned potential, ±0.05 eV/atom)

MgLaI5
Space group P2_1/c (No. 14), 28 atoms in the conventional cell
Cell: a = 8.952 Å, b = 11.374 Å, c = 14.465 Å, β = 122.96 °
La ×4 at 0.9544 0.4400 0.1646; neighbours 7 I at 3.18–3.45 Å
Mg ×4 at 0.4390 0.0269 0.6736; neighbours 4 I at 2.70–2.79 Å
I ×4 at 0.9258 0.6712 0.2816; neighbours 2 La at 3.19–3.21 Å
I ×4 at 0.5950 0.3407 0.9531; neighbours 1 Mg at 2.71 Å, 1 La at 3.21 Å
I ×4 at 0.1329 0.1482 0.5163; neighbours 1 Mg at 2.79 Å, 2 La at 3.29–3.45 Å
I ×4 at 0.7491 0.3538 0.2768; neighbours 1 Mg at 2.70 Å, 1 La at 3.20 Å
I ×4 at 0.3635 0.9954 0.8295; neighbours 1 Mg at 2.71 Å, 1 La at 3.18 Å
Volume 308.9 Å³ per formula unit, formation energy -1.438 eV/atom

LiMg7
Space group P-6m2 (No. 187), 8 atoms in the conventional cell
Cell: a = 6.347 Å, c = 5.099 Å
Li ×1 at 0.0000 0.0000 0.5000; neighbours 12 Mg at 3.13–3.17 Å
Mg ×3 at 0.4997 0.9993 0.5000; neighbours 10 Mg at 3.14–3.18 Å, 2 Li at 3.17 Å
Mg ×3 at 0.1648 0.8352 0.0000; neighbours 2 Li at 3.13 Å, 10 Mg at 3.14–3.21 Å
Mg ×1 at 0.6667 0.3333 0.0000; neighbours 12 Mg at 3.14–3.17 Å
Volume 177.9 Å³ per formula unit, formation energy -0.015 eV/atom

Sr2Ca2Mn3FeO10
Space group P1 (No. 1), 144 atoms in the conventional cell
Cell: a = 10.759 Å, b = 10.835 Å, c = 17.525 Å, α = 72.04 °, β = 72.21 °, γ = 89.98 °
Sr: neighbours 9 O at 2.41–3.03 Å
Ca: neighbours 9 O at 2.29–3.12 Å
Mn: neighbours 4 to 6 O at 1.82–2.34 Å
Fe: neighbours 6 O at 1.90–2.35 Å
O: neighbours 0 to 2 Mn at 1.82–2.34 Å, 0 to 4 Ca at 2.29–3.12 Å, 0 to 4 Sr at 2.41–3.03 Å, 0 to 2 Fe at 1.90–2.35 Å
Volume 230.1 Å³ per formula unit, formation energy -2.534 eV/atom

---

Relaxed crystal structures (±5 kJ/mol per atom)

LiCr2P2O8
Space group P-1 (No. 2), 26 atoms in the conventional cell
Cell: a = 5.915 Å, b = 6.225 Å, c = 9.424 Å, α = 89.25 °, β = 72.62 °, γ = 82.62 °
Li ×2 at 0.2095 0.5069 0.6710
Cr ×2 at 0.0702 0.0038 0.7162
Cr ×2 at 0.6476 0.8086 0.0544
P ×2 at 0.1833 0.7215 0.9734
P ×2 at 0.2592 0.7929 0.3809
O ×2 at 0.2565 0.4959 0.0093
O ×2 at 0.0237 0.7152 0.3699
O ×2 at 0.2359 0.0153 0.3028
O ×2 at 0.0408 0.1778 0.8981
O ×2 at 0.3794 0.8650 0.9653
O ×2 at 0.2436 0.8181 0.5461
O ×2 at 0.1188 0.7410 0.8269
O ×2 at 0.4966 0.6641 0.3011
Volume 164.1 Å³ per formula unit, formation energy -2963 kJ/mol

CaRu2N2
Space group P-3m1 (No. 164), 5 atoms in the conventional cell
Cell: a = 3.000 Å, c = 7.519 Å
Ca ×1 at 0.0000 0.0000 0.5000
Ru ×2 at 0.6667 0.3333 0.1441
N ×2 at 0.6667 0.3333 0.7097
Volume 58.6 Å³ per formula unit, formation energy -54 kJ/mol

KPrHfWO6
Space group F-43m (No. 216), 40 atoms in the conventional cell
Cell: a = 8.029 Å
K ×4 at 0.0000 0.0000 0.0000
Pr ×4 at 0.5000 0.5000 0.5000
Hf ×4 at 0.2500 0.7500 0.2500
W ×4 at 0.7500 0.7500 0.2500
O ×24 at 0.5051 0.7500 0.2500
Volume 129.4 Å³ per formula unit, formation energy -2783 kJ/mol

CeRhAs
Space group P6_3/mmc (No. 194), 6 atoms in the conventional cell
Cell: a = 4.255 Å, c = 7.779 Å
Ce ×2 at 0.0000 0.0000 0.0000
As ×2 at 0.6667 0.3333 0.2500
Rh ×2 at 0.6667 0.3333 0.7500
Volume 61.0 Å³ per formula unit, formation energy -361 kJ/mol

Mg14YGa
Space group P-6m2 (No. 187), 16 atoms in the conventional cell
Cell: a = 6.437 Å, c = 10.210 Å
Y ×1 at 0.0000 0.0000 0.0000
Mg ×3 at 0.0126 0.5063 0.0000
Mg ×3 at 0.9928 0.4964 0.5000
Mg ×6 at 0.1642 0.8358 0.2594
Mg ×2 at 0.6667 0.3333 0.2404
Ga ×1 at 0.0000 0.0000 0.5000
Volume 366.4 Å³ per formula unit, formation energy -31 kJ/mol

RbKMg14O15
Space group Pmm2 (No. 25), 31 atoms in the conventional cell
Cell: a = 4.214 Å, b = 8.466 Å, c = 9.362 Å
K ×1 at 0.5000 0.0000 0.0323
Rb ×1 at 0.5000 0.5000 0.6003
Mg ×1 at 0.5000 0.5000 0.0312
Mg ×1 at 0.5000 0.0000 0.5010
Mg ×2 at 0.0000 0.7584 0.9931
Mg ×2 at 0.0000 0.7369 0.5026
Mg ×1 at 0.0000 0.0000 0.7299
Mg ×1 at 0.0000 0.5000 0.8082
Mg ×1 at 0.0000 0.0000 0.2870
Mg ×1 at 0.0000 0.5000 0.2491
Mg ×2 at 0.5000 0.7794 0.7447
Mg ×2 at 0.5000 0.7438 0.2848
O ×1 at 0.5000 0.0000 0.7182
O ×1 at 0.5000 0.0000 0.2873
O ×1 at 0.5000 0.5000 0.2359
O ×2 at 0.0000 0.7176 0.7286
O ×2 at 0.0000 0.7627 0.2310
O ×1 at 0.0000 0.0000 0.9371
O ×1 at 0.0000 0.5000 0.0121
O ×1 at 0.0000 0.0000 0.5065
O ×1 at 0.0000 0.5000 0.4590
O ×2 at 0.5000 0.7085 0.9431
O ×2 at 0.5000 0.7654 0.4997
Volume 334.0 Å³ per formula unit, formation energy -7878 kJ/mol